LiFeS2O8 polymorphs (calculated, ±1.9 kcal/mol)

A) P1, 145.0 Å³ per formula unit, energy above the lowest 4.6 kcal/mol; a = 8.207 Å, b = 8.210 Å, c = 8.798 Å, α = 117.5 °, β = 90.0 °, γ = 119.9 °
   Li: 4 to 6 O at 1.87–2.17 Å
   Fe: 6 O at 1.91–2.09 Å
   S: 4 O at 1.42–1.51 Å
   O: 1 S at 1.42–1.51 Å, 0 to 2 Li at 1.87–2.17 Å, 0 to 1 Fe at 1.91–2.09 Å

B) P1, 145.8 Å³ per formula unit, energy above the lowest 2.3 kcal/mol; a = 8.214 Å, b = 8.234 Å, c = 8.818 Å, α = 90.5 °, β = 117.3 °, γ = 119.9 °
   Li: 4 to 6 O at 1.89–2.40 Å
   Fe: 6 O at 1.94–2.08 Å
   S: 4 O at 1.43–1.50 Å
   O: 1 S at 1.43–1.50 Å, 0 to 1 Fe at 1.94–2.08 Å, 0 to 2 Li at 1.89–2.40 Å

C) Pc, 135.7 Å³ per formula unit, energy above the lowest 2.2 kcal/mol; a = 9.128 Å, b = 8.919 Å, c = 13.340 Å, β = 90.3 °
   Li: 5 to 6 O at 1.88–2.42 Å
   Fe: 6 O at 1.93–2.06 Å
   S: 4 O at 1.41–1.51 Å
   O: 1 S at 1.41–1.51 Å, 0 to 1 Fe at 1.93–2.06 Å, 0 to 2 Li at 1.88–2.42 Å

D) P2_1, 132.8 Å³ per formula unit, energy above the lowest 0.0 kcal/mol; a = 4.772 Å, b = 8.351 Å, c = 6.695 Å, β = 95.4 °
   Li: 5 O at 1.85–2.23 Å
   Fe: 6 O at 1.98–2.04 Å
   S: 4 O at 1.43–1.49 Å
   O: 1 S at 1.43–1.49 Å, 0 to 1 Fe at 1.98–2.04 Å, 0 to 1 Li at 1.85–2.23 Å

* * *

Mixtures of solids and their lowest-energy products at 0 K

2 FeS + GeS2 -> Fe2GeS4   -0.33 ± 0.16 eV
AsF3 + Ti -> As + TiF3   -5.36 ± 0.1 eV
K2S + 2 SnS2 -> K2Sn2S5   -1.47 ± 0.2 eV
TaF5 + Pb: no products of lower energy found
Pm2O3 + Sc2O3: no products of lower energy found
IrF3 + ZrF4: no products of lower energy found
LaCl3 + Ag: no products of lower energy found
5 UO3 + 10 Al -> 3 Al2O3 + 2 UAl2 + 3 UO2   -23.84 ± 0.6 eV
Sb2Se3 + Ag: no products of lower energy found
ZnSe + Hg: no products of lower energy found

* * *

Relaxed crystal structure (±0.03 eV per atom)

### Li2FeSi4O11
Space group I4 (No. 79), 72 atoms in the conventional cell
Cell: a = 10.282 Å, c = 7.720 Å
Li ×8 at 0.1143 0.1662 0.4894
Fe ×2 at 0.5000 0.5000 0.7161
Fe ×2 at 0.5000 0.5000 0.2460
Si ×8 at 0.9752 0.3034 0.1978
Si ×8 at 0.9751 0.2999 0.8094
O ×2 at 0.5000 0.5000 0.4747
O ×2 at 0.5000 0.5000 0.0193
O ×8 at 0.9250 0.1717 0.2812
O ×8 at 0.9213 0.1669 0.7264
O ×8 at 0.0310 0.2864 0.0032
O ×8 at 0.0950 0.3570 0.3162
O ×8 at 0.0894 0.3587 0.6874
Volume 204.0 Å³ per formula unit, formation energy -48.52 eV per formula unit

* * *

Relaxed crystal structures (±1.2 kcal/mol per atom)

### Li2Fe2Si4O11
Space group P-1 (No. 2), 38 atoms in the conventional cell
Cell: a = 6.996 Å, b = 7.220 Å, c = 9.333 Å, α = 105.20 °, β = 98.76 °, γ = 92.17 °
Li ×2; neighbours 4 O at 1.95–2.01 Å
Li ×2; neighbours 4 O at 1.87–1.99 Å
Fe ×2; neighbours 5 O at 2.02–2.52 Å
Fe ×2; neighbours 4 O at 1.98–2.11 Å
Si ×2; neighbours 4 O at 1.61–1.64 Å
Si ×2; neighbours 4 O at 1.60–1.63 Å
Si ×2; neighbours 4 O at 1.59–1.67 Å
Si ×2; neighbours 4 O at 1.60–1.69 Å
O ×2; neighbours 1 Si at 1.62 Å, 2 Fe at 2.00–2.06 Å
O ×2; neighbours 2 Si at 1.62 Å
O ×2; neighbours 1 Si at 1.61 Å, 2 Fe at 2.02–2.11 Å
O ×2; neighbours 2 Si at 1.63 Å
O ×2; neighbours 2 Si at 1.60 Å
O ×2; neighbours 2 Si at 1.67–1.69 Å, 1 Fe at 2.13 Å
O ×2; neighbours 1 Si at 1.60 Å, 2 Li at 1.99 Å, 1 Fe at 2.03 Å
O ×2; neighbours 1 Si at 1.59 Å, 3 Li at 1.87–1.98 Å
O ×2; neighbours 1 Si at 1.60 Å, 1 Li at 1.97 Å, 2 Fe at 1.98–2.52 Å
O ×2; neighbours 2 Si at 1.62 Å
O ×2; neighbours 1 Si at 1.61 Å, 2 Li at 1.95–2.01 Å, 1 Fe at 2.09 Å
Volume 224.1 Å³ per formula unit, formation energy −1167 kcal/mol

### CsCu3Gd2Se5
Space group Cmcm (No. 63), 44 atoms in the conventional cell
Cell: a = 4.126 Å, b = 14.573 Å, c = 17.328 Å
Cs ×4; neighbours 9 Se at 3.47–4.38 Å
Gd ×8; neighbours 6 Se at 2.82–2.93 Å
Cu ×4; neighbours 4 Se at 2.39–2.76 Å
Cu ×8; neighbours 4 Se at 2.49–2.53 Å
Se ×8; neighbours 3 Cu at 2.52–2.76 Å, 2 Gd at 2.85 Å, 2 Cs at 3.61 Å
Se ×4; neighbours 2 Cu at 2.39 Å, 2 Gd at 2.82 Å, 3 Cs at 3.57–4.38 Å
Se ×8; neighbours 2 Cu at 2.49 Å, 3 Gd at 2.84–2.93 Å, 1 Cs at 3.47 Å
Volume 260.4 Å³ per formula unit, formation energy −345 kcal/mol

### MnH7C3NO6
Space group Pna2_1 (No. 33), 72 atoms in the conventional cell
Cell: a = 6.803 Å, b = 9.354 Å, c = 10.631 Å
Mn ×4; neighbours 6 O at 2.17–2.20 Å
H ×4; neighbours 1 C at 1.10 Å
H ×4; neighbours 1 C at 1.10 Å
H ×4; neighbours 1 C at 1.10 Å
H ×4; neighbours 1 N at 1.03 Å
H ×4; neighbours 1 N at 1.02 Å
H ×4; neighbours 1 N at 1.02 Å
H ×4; neighbours 1 N at 1.03 Å
C ×4; neighbours 1 H at 1.10 Å, 2 O at 1.25 Å
C ×4; neighbours 1 H at 1.10 Å, 2 O at 1.24–1.27 Å
C ×4; neighbours 1 H at 1.10 Å, 2 O at 1.25 Å
N ×4; neighbours 4 H at 1.02 Å
O ×4; neighbours 1 C at 1.25 Å, 1 Mn at 2.17 Å
O ×4; neighbours 1 C at 1.26 Å, 1 Mn at 2.20 Å
O ×4; neighbours 1 C at 1.24 Å, 1 Mn at 2.17 Å
O ×4; neighbours 1 C at 1.27 Å, 1 Mn at 2.18 Å
O ×4; neighbours 1 C at 1.25 Å, 1 Mn at 2.18 Å
O ×4; neighbours 1 C at 1.26 Å, 1 Mn at 2.20 Å
Volume 169.1 Å³ per formula unit, formation energy −421 kcal/mol

* * *

Li5Fe5Si7O24 polymorphs (±30 kJ/mol)

a) P1, 548.2 Å³ per formula unit, energy above the lowest 6.4 kJ/mol
   Li: 3 to 4 O at 1.88–2.15 Å
   Fe: 4 O at 1.81–1.90 Å
   Si: 4 O at 1.60–1.64 Å
   O: 0 to 2 Si at 1.60–1.64 Å, 0 to 2 Fe at 1.81–1.90 Å, 0 to 2 Li at 1.88–2.15 Å
b) P1, 533.0 Å³ per formula unit, energy above the lowest 0.0 kJ/mol
   Li: 3 to 4 O at 1.88–2.17 Å
   Fe: 4 O at 1.79–1.96 Å
   Si: 4 O at 1.59–1.64 Å
   O: 0 to 2 Si at 1.59–1.64 Å, 0 to 2 Fe at 1.79–1.96 Å, 0 to 2 Li at 1.88–2.17 Å
c) P1, 532.8 Å³ per formula unit, energy above the lowest 35.7 kJ/mol
   Li: 4 O at 1.88–2.34 Å
   Fe: 4 O at 1.77–1.92 Å
   Si: 4 O at 1.59–1.64 Å
   O: 0 to 2 Si at 1.59–1.64 Å, 0 to 2 Li at 1.88–2.34 Å, 0 to 2 Fe at 1.77–1.92 Å
d) P1, 555.4 Å³ per formula unit, energy above the lowest 60.9 kJ/mol
   Li: 4 O at 1.87–2.22 Å
   Fe: 4 O at 1.78–1.93 Å
   Si: 4 O at 1.59–1.65 Å
   O: 0 to 2 Si at 1.59–1.65 Å, 0 to 2 Fe at 1.78–1.93 Å, 0 to 2 Li at 1.87–2.22 Å

* * *

Fe5Si3O12 polymorphs (±3 kcal/mol)

A) Pnma, 214.8 Å³ per formula unit, relative energy 0.0 kcal/mol; a = 10.218 Å, b = 17.498 Å, c = 4.805 Å
   Fe: 6 O at 1.95–2.25 Å
   Si: 4 O at 1.61–1.66 Å
   O: 1 Si at 1.61–1.66 Å, 2 to 3 Fe at 1.95–2.25 Å
B) Ia-3d, 198.5 Å³ per formula unit, relative energy 6.9 kcal/mol; a = 11.666 Å
   Fe: 6 to 8 O at 1.99–2.35 Å
   Si: 4 O at 1.63 Å
   O: 1 Si at 1.63 Å, 3 Fe at 1.99–2.35 Å